Relaxed crystal structures (calculated, from a machine-learned potential, ±0.05 eV per atom)

BePr3CrS7
Space group P6_3 (No. 173), 24 atoms in the conventional cell
Cell: a = 9.854 Å, c = 5.925 Å
Pr ×6 at 0.1469 0.3900 0.2372
Be ×2 at 0.3333 0.6667 0.6504
Cr ×2 at 0.0000 0.0000 0.0356
S ×6 at 0.0850 0.2227 0.7898
S ×6 at 0.4152 0.5206 0.5214
S ×2 at 0.3333 0.6667 0.0012
Volume 249.1 Å³ per formula unit, formation energy -22.75 eV per formula unit
Same arrangement of atoms: ZnGd3AlS7, MgCe3AlS7, Ce3AlTiS7, BeLa3CrS7

---

BeCrRu2
Space group Fm-3m (No. 225), 16 atoms in the conventional cell
Cell: a = 5.735 Å
Be ×4 at 0.0000 0.5000 0.0000
Cr ×4 at 0.0000 0.0000 0.0000
Ru ×8 at 0.7500 0.7500 0.2500
Volume 47.1 Å³ per formula unit, formation energy -0.42 eV per formula unit
Same arrangement of atoms: MgCo2Si, TaNb2W, CaAg2In, YAu2Ga